Relaxed crystal structure (computed, ±0.7 kcal/mol per atom)

### CTeN2
Space group P2_1 (No. 4), 8 atoms in the conventional cell
Cell: a = 4.361 Å, b = 4.580 Å, c = 6.655 Å, β = 107.62 °
Te ×2 at 0.2534 0.6283 0.6084; neighbours 2 N at 2.03–2.11 Å
C ×2 at 0.2866 0.7980 0.0247; neighbours 2 N at 1.21–1.24 Å
N ×2 at 0.4562 0.8000 0.2068; neighbours 1 C at 1.21 Å, 1 Te at 2.11 Å
N ×2 at 0.9084 0.2737 0.1536; neighbours 1 C at 1.24 Å, 1 Te at 2.03 Å
Volume 63.4 Å³ per formula unit, formation energy 62 kcal/mol